# Ternary oxides from V2O5 and oxides of the lanthanides (computed, ±10 kJ/mol)

element,reaction,energy per formula unit of product (kJ/mol)
La,La2O3 + V2O5 → 2 LaVO4,−169
Ce,Ce2O3 + V2O5 → 2 CeVO4,−160
Pr,Pr2O3 + V2O5 → 2 PrVO4,−153
Nd,Nd2O3 + V2O5 → 2 NdVO4,−151
Sm,Sm2O3 + V2O5 → 2 SmVO4,−144
Eu,Eu2O3 + V2O5 → 2 EuVO4,−131
Gd,Gd2O3 + V2O5 → 2 GdVO4,−136
Tb,Tb2O3 + V2O5 → 2 TbVO4,−133
Dy,Dy2O3 + V2O5 → 2 DyVO4,−131
Ho,Ho2O3 + V2O5 → 2 HoVO4,−127
Er,Er2O3 + V2O5 → 2 ErVO4,−124
Tm,Tm2O3 + V2O5 → 2 TmVO4,−117
Yb,Yb2O3 + V2O5 → 2 YbVO4,−107
Lu,Lu2O3 + V2O5 → 2 LuVO4,−100

* * *

# Relaxed crystal structures (±0.7 kcal/mol per atom)

### RbB3Te2O9
Space group P2/c (No. 13), 30 atoms in the conventional cell
Cell: a = 6.077 Å, b = 5.156 Å, c = 13.989 Å, β = 105.27 °
Rb ×2; neighbours 12 O at 2.85–3.74 Å
B ×4; neighbours 3 O at 1.36–1.39 Å
B ×2; neighbours 3 O at 1.35–1.38 Å, 2 Te at 2.55 Å
Te ×4; neighbours 5 O at 1.92–2.39 Å, 1 B at 2.55 Å
O ×4; neighbours 1 B at 1.36 Å, 1 Te at 2.11 Å, 2 Rb at 2.85–3.48 Å
O ×4; neighbours 1 B at 1.39 Å, 1 Te at 1.92 Å, 1 Rb at 3.02 Å
O ×4; neighbours 1 B at 1.36 Å, 1 Te at 1.98 Å, 1 Rb at 3.74 Å
O ×4; neighbours 1 B at 1.38 Å, 1 Te at 1.97 Å, 1 Rb at 3.49 Å
O ×2; neighbours 1 B at 1.35 Å, 2 Te at 2.39 Å, 2 Rb at 3.42 Å
Volume 211.4 Å³ per formula unit, formation energy -673 kcal/mol

### KPrNb2O6
Space group Fm-3m (No. 225), 40 atoms in the conventional cell
Cell: a = 7.990 Å
K ×4; neighbours 12 O at 2.82 Å
Pr ×4; neighbours 12 O at 2.82 Å
Nb ×8; neighbours 6 O at 2.00 Å
O ×24; neighbours 2 Nb at 2.00 Å, 2 K at 2.82 Å, 2 Pr at 2.82 Å
Volume 127.5 Å³ per formula unit, formation energy -668 kcal/mol

### RbAuSe2O8
Space group C2/m (No. 12), 24 atoms in the conventional cell
Cell: a = 10.548 Å, b = 5.221 Å, c = 7.307 Å, β = 115.99 °
Rb ×2; neighbours 10 O at 2.84–3.15 Å
Au ×2; neighbours 4 O at 1.98 Å
Se ×4; neighbours 4 O at 1.60–1.70 Å
O ×4; neighbours 1 Se at 1.60 Å, 2 Rb at 2.99 Å
O ×4; neighbours 1 Se at 1.60 Å, 1 Rb at 2.84 Å
O ×8; neighbours 1 Se at 1.70 Å, 1 Au at 1.98 Å, 1 Rb at 3.15 Å
Volume 180.8 Å³ per formula unit, formation energy -237 kcal/mol

* * *

# Relaxed crystal structures (±0.03 eV/atom)

### Fe2W3O12
Space group P-1 (No. 2), 34 atoms in the conventional cell
Cell: a = 6.651 Å, b = 8.394 Å, c = 10.336 Å, α = 106.60 °, β = 99.91 °, γ = 111.76 °
Fe ×2 at 0.3518 0.9368 0.5932; neighbours 6 O at 1.92–2.07 Å
Fe ×2 at 0.0440 0.1954 0.0012; neighbours 6 O at 1.91–2.07 Å
W ×2 at 0.8198 0.8799 0.6720; neighbours 6 O at 1.70–2.50 Å
W ×2 at 0.1752 0.6586 0.2535; neighbours 5 O at 1.77–2.30 Å
W ×2 at 0.5886 0.2377 0.1251; neighbours 5 O at 1.74–2.73 Å
O ×2 at 0.0748 0.0705 0.1345; neighbours 1 W at 1.87 Å, 2 Fe at 1.98–2.02 Å
O ×2 at 0.5179 0.1482 0.2625; neighbours 2 W at 1.84–2.41 Å, 1 Fe at 2.03 Å
O ×2 at 0.1370 0.4428 0.1301; neighbours 1 W at 1.79 Å, 1 Fe at 1.91 Å
O ×2 at 0.9603 0.2167 0.8168; neighbours 2 W at 1.83–2.50 Å, 1 Fe at 1.97 Å
O ×2 at 0.2803 0.8738 0.9817; neighbours 2 W at 1.79–2.73 Å, 1 Fe at 2.07 Å
O ×2 at 0.9205 0.0615 0.3699; neighbours 1 W at 1.78 Å, 1 Fe at 1.92 Å
O ×2 at 0.5401 0.2006 0.7300; neighbours 1 W at 1.77 Å, 1 Fe at 2.00 Å
O ×2 at 0.3649 0.2525 0.0163; neighbours 1 W at 1.77 Å, 1 Fe at 1.97 Å
O ×2 at 0.3470 0.0460 0.4445; neighbours 1 W at 1.88 Å, 2 Fe at 2.00–2.07 Å
O ×2 at 0.1922 0.6904 0.4340; neighbours 1 W at 1.78 Å, 1 Fe at 1.98 Å
O ×2 at 0.8011 0.4641 0.2161; neighbours 2 W at 1.74–2.30 Å
O ×2 at 0.3039 0.3553 0.3975; neighbours 1 W at 1.70 Å
Volume 243.9 Å³ per formula unit, formation energy -1.987 eV/atom

### KNa2BO3
Space group Pmmn (No. 59), 14 atoms in the conventional cell, origin choice 2
Cell: a = 5.561 Å, b = 5.969 Å, c = 5.541 Å
K ×2 at 0.2500 0.2500 0.9237; neighbours 10 O at 2.78–3.52 Å
Na ×4 at 0.2500 0.5210 0.3747; neighbours 5 O at 2.28–2.42 Å
B ×2 at 0.2500 0.7500 0.7962; neighbours 3 O at 1.38 Å
O ×4 at 0.0367 0.7500 0.6649; neighbours 1 B at 1.39 Å, 4 Na at 2.28–2.42 Å, 3 K at 2.78–3.52 Å
O ×2 at 0.2500 0.7500 0.0447; neighbours 1 B at 1.38 Å, 2 Na at 2.28 Å, 4 K at 2.79–3.06 Å
Volume 92.0 Å³ per formula unit, formation energy -2.237 eV/atom

### Na3Y2P3O12
Space group Cc (No. 9), 240 atoms in the conventional cell
Cell: a = 15.922 Å, b = 9.095 Å, c = 22.285 Å, β = 90.18 °
Na ×4 at 0.9772 0.0201 0.5053; neighbours 6 O at 2.34–2.78 Å
Na ×4 at 0.8699 0.4360 0.1588; neighbours 6 O at 2.29–2.98 Å
Na ×4 at 0.6618 0.0015 0.8357; neighbours 6 O at 2.50–2.73 Å
Na ×4 at 0.6852 0.3388 0.7361; neighbours 7 O at 2.33–2.79 Å
Na ×4 at 0.9994 0.3585 0.7564; neighbours 7 O at 2.31–2.88 Å
Na ×4 at 0.8344 0.8656 0.4058; neighbours 7 O at 2.23–2.85 Å
Na ×4 at 0.6530 0.3319 0.4301; neighbours 7 O at 2.35–2.73 Å
Na ×4 at 0.8451 0.8139 0.1001; neighbours 8 O at 2.29–3.03 Å
Na ×4 at 0.6652 0.3571 0.0830; neighbours 8 O at 2.37–2.89 Å
Y ×4 at 0.5001 0.4738 0.6558; neighbours 7 O at 2.24–2.58 Å
Y ×4 at 0.9985 0.0036 0.3436; neighbours 6 O at 2.19–2.27 Å
Y ×4 at 0.8383 0.4970 0.3246; neighbours 6 O at 2.20–2.31 Å
Y ×4 at 0.8356 0.5129 0.0111; neighbours 7 O at 2.16–2.60 Å
Y ×4 at 0.6680 0.0039 0.9901; neighbours 7 O at 2.19–2.85 Å
Y ×4 at 0.6634 0.0022 0.6786; neighbours 6 O at 2.20–2.32 Å
P ×4 at 0.8436 0.1576 0.7507; neighbours 4 O at 1.53–1.55 Å
P ×4 at 0.9994 0.7024 0.7376; neighbours 4 O at 1.53–1.56 Å
P ×4 at 0.6498 0.6556 0.7496; neighbours 4 O at 1.53 Å
P ×4 at 0.6861 0.6582 0.4163; neighbours 4 O at 1.53 Å
P ×4 at 0.8354 0.2019 0.4322; neighbours 4 O at 1.53–1.56 Å
P ×4 at 0.9912 0.6588 0.4149; neighbours 4 O at 1.52–1.55 Å
P ×4 at 0.5106 0.1550 0.0955; neighbours 4 O at 1.53 Å
P ×4 at 0.6655 0.6814 0.0829; neighbours 4 O at 1.53 Å
P ×4 at 0.8171 0.1449 0.0676; neighbours 4 O at 1.52–1.56 Å
O ×4 at 0.8947 0.1025 0.6969; neighbours 1 P at 1.53 Å, 1 Y at 2.24 Å, 1 Na at 2.42 Å
O ×4 at 0.9827 0.7260 0.6709; neighbours 1 P at 1.53 Å, 1 Y at 2.30 Å, 1 Na at 2.34 Å
O ×4 at 0.6231 0.5800 0.6906; neighbours 1 P at 1.54 Å, 1 Y at 2.32 Å, 2 Na at 2.56–2.61 Å
O ×4 at 0.5744 0.3417 0.2925; neighbours 1 P at 1.54 Å, 1 Y at 2.22 Å, 1 Na at 2.32 Å
O ×4 at 0.5195 0.6402 0.2609; neighbours 1 P at 1.56 Å, 2 Y at 2.25–2.58 Å, 1 Na at 2.71 Å
O ×4 at 0.8813 0.9016 0.3089; neighbours 1 P at 1.53 Å, 1 Y at 2.22 Å, 1 Na at 2.31 Å
O ×4 at 0.7623 0.6580 0.3741; neighbours 1 P at 1.54 Å, 1 Y at 2.20 Å, 1 Na at 2.32 Å
O ×4 at 0.8203 0.3598 0.4072; neighbours 1 P at 1.56 Å, 2 Y at 2.24–2.60 Å, 1 Na at 2.73 Å
O ×4 at 0.9568 0.6058 0.3543; neighbours 1 P at 1.53 Å, 1 Y at 2.23 Å, 1 Na at 2.31 Å
O ×4 at 0.9347 0.3965 0.9650; neighbours 1 P at 1.52 Å, 1 Y at 2.16 Å
O ×4 at 0.8502 0.7707 0.9991; neighbours 1 P at 1.53 Å, 2 Na at 2.29–2.78 Å, 1 Y at 2.37 Å
O ×4 at 0.7113 0.4132 0.9764; neighbours 1 P at 1.54 Å, 1 Y at 2.31 Å, 2 Na at 2.54–2.70 Å
O ×4 at 0.5768 0.1099 0.0493; neighbours 1 P at 1.53 Å, 1 Y at 2.19 Å, 1 Na at 2.76 Å
O ×4 at 0.6661 0.7803 0.0276; neighbours 1 P at 1.53 Å, 1 Y at 2.20 Å, 1 Na at 2.41 Å
O ×4 at 0.7976 0.1096 0.0019; neighbours 1 P at 1.53 Å, 1 Na at 2.23 Å, 1 Y at 2.29 Å
O ×4 at 0.7430 0.9259 0.6031; neighbours 1 P at 1.56 Å, 2 Y at 2.22–2.85 Å, 2 Na at 2.87–2.89 Å
O ×4 at 0.6651 0.2271 0.6408; neighbours 1 P at 1.54 Å, 1 Y at 2.21 Å, 2 Na at 2.38–3.03 Å
O ×4 at 0.5418 0.8915 0.6580; neighbours 1 P at 1.54 Å, 1 Y at 2.23 Å, 1 Na at 2.32 Å
O ×4 at 0.8988 0.9297 0.5861; neighbours 1 P at 1.52 Å, 1 Y at 2.27 Å, 2 Na at 2.34–2.50 Å
O ×4 at 0.5888 0.4198 0.5801; neighbours 1 P at 1.53 Å, 1 Y at 2.26 Å, 2 Na at 2.37–2.60 Å
O ×4 at 0.5013 0.6772 0.5930; neighbours 1 P at 1.53 Å, 1 Y at 2.32 Å, 3 Na at 2.45–2.64 Å
O ×4 at 0.6145 0.5653 0.3903; neighbours 1 P at 1.53 Å, 1 Y at 2.19 Å, 1 Na at 2.38 Å
O ×4 at 0.9127 0.1267 0.4052; neighbours 1 P at 1.53 Å, 1 Y at 2.24 Å, 2 Na at 2.64–2.68 Å
O ×4 at 0.9911 0.8296 0.4168; neighbours 1 P at 1.55 Å, 1 Y at 2.27 Å, 3 Na at 2.53–2.63 Å
O ×4 at 0.7224 0.4337 0.2763; neighbours 1 P at 1.53 Å, 1 Y at 2.21 Å, 1 Na at 2.33 Å
O ×4 at 0.9211 0.3640 0.2662; neighbours 1 P at 1.53 Å, 1 Y at 2.21 Å, 2 Na at 2.61–2.82 Å
O ×4 at 0.8464 0.6721 0.2500; neighbours 1 P at 1.55 Å, 1 Y at 2.31 Å, 3 Na at 2.46–2.98 Å
O ×4 at 0.9251 0.5832 0.0847; neighbours 1 P at 1.53 Å, 1 Y at 2.26 Å, 2 Na at 2.30–2.48 Å
O ×4 at 0.7462 0.5892 0.0843; neighbours 1 P at 1.53 Å, 1 Y at 2.28 Å, 3 Na at 2.47–2.93 Å
O ×4 at 0.8173 0.3108 0.0779; neighbours 1 P at 1.53 Å, 2 Na at 2.29–2.46 Å, 1 Y at 2.38 Å
O ×4 at 0.5821 0.8943 0.9215; neighbours 1 P at 1.53 Å, 1 Y at 2.28 Å, 2 Na at 2.35–2.50 Å
O ×4 at 0.7569 0.8902 0.9187; neighbours 1 P at 1.53 Å, 1 Y at 2.37 Å, 3 Na at 2.56–2.62 Å
O ×4 at 0.6587 0.1816 0.9220; neighbours 1 P at 1.53 Å, 1 Y at 2.22 Å, 2 Na at 2.53–2.85 Å
O ×4 at 0.7516 0.1090 0.7457; neighbours 1 P at 1.53 Å, 1 Y at 2.27 Å, 2 Na at 2.35–2.65 Å
O ×4 at 0.5753 0.1030 0.7505; neighbours 1 P at 1.54 Å, 1 Y at 2.32 Å, 3 Na at 2.52–2.79 Å
O ×4 at 0.6772 0.8151 0.7406; neighbours 1 P at 1.53 Å, 1 Y at 2.20 Å, 2 Na at 2.73–2.88 Å
Volume 268.9 Å³ per formula unit, formation energy -3.035 eV/atom

* * *

# Ternary oxides from Lu2O3 and oxides of the alkali metals (±1.5 kcal/mol)

{"element": "Li", "reaction": "Li2O + Lu2O3 = 2 LiLuO2", "reaction energy per formula unit formed (kcal/mol)": "-1", "change in volume (%)": "1.5"}
{"element": "Na", "reaction": "Na2O + Lu2O3 = 2 NaLuO2", "reaction energy per formula unit formed (kcal/mol)": "-13", "change in volume (%)": "-7.8"}
{"element": "K", "reaction": "K2O + Lu2O3 = 2 KLuO2", "reaction energy per formula unit formed (kcal/mol)": "-16", "change in volume (%)": "-9.1"}
{"element": "Rb", "reaction": "Rb2O + Lu2O3 = 2 RbLuO2", "reaction energy per formula unit formed (kcal/mol)": "-14", "change in volume (%)": "-10.9"}

* * *

# Ternary oxides from Dy2O3 and oxides of the alkali metals (±6 kJ/mol)

| element | reaction | reaction energy per formula unit formed (kJ/mol) | change in volume (%) |
| --- | --- | --- | --- |
| Li | Li2O + Dy2O3 -> 2 LiDyO2 | -3 | 0.8 |
| Na | Na2O + Dy2O3 -> 2 NaDyO2 | -51 | -6.4 |
| K | K2O + Dy2O3 -> 2 KDyO2 | -68 | -7.9 |
| Rb | Rb2O + Dy2O3 -> 2 RbDyO2 | -62 | -9.5 |
| Cs | Cs2O + Dy2O3 -> 2 CsDyO2 | -37 | -13.8 |

* * *

# Ternary oxides from P2O5 and oxides of group 13 (±2 kcal/mol)

- B: reaction B2O3 + P2O5 → 2 BPO4, energy per formula unit of product -26 kcal/mol
- Al: reaction Al2O3 + P2O5 → 2 AlPO4, energy per formula unit of product -34 kcal/mol
- Ga: reaction Ga2O3 + P2O5 → 2 GaPO4, energy per formula unit of product -30 kcal/mol
- In: reaction In2O3 + P2O5 → 2 InPO4, energy per formula unit of product -35 kcal/mol
- Tl: reaction Tl2O3 + P2O5 → 2 TlPO4, energy per formula unit of product -26 kcal/mol

* * *

# Ternary oxides from CeO2 and oxides of the alkali metals (±0.1 eV)

| element | reaction | reaction energy per formula unit formed (eV) |
| --- | --- | --- |
| Na | Na2O + CeO2 → Na2CeO3 | -0.74 |
| Rb | Rb2O + CeO2 → Rb2CeO3 | -0.98 |
| Cs | Cs2O + CeO2 → Cs2CeO3 | -0.62 |

* * *

# Average Mg voltages between lowest structures, 0 K (±0.13 V)

- Li14Co13O28: step Li14Co13O28 to Li14MgCo13O28, Mg per unit of it 0 to 1, voltage against Mg metal 3.76 V
- MnBO3: step MnBO3 to MgMn2B2O6, Mg per unit of it 0 to 0.5, voltage against Mg metal 2.38 V
- MnFeP2O8: step MnFeP2O8 to MgMn2Fe2P4O16, Mg per unit of it 0 to 0.5, voltage against Mg metal 2.78 V
- MnHPO5: step MnHPO5 to MgMn2H2P2O10, Mg per unit of it 0 to 0.5, voltage against Mg metal 3.58 V
- MnH2PO5: step MnH2PO5 to MgMn2H4P2O10, Mg per unit of it 0 to 0.5, voltage against Mg metal 2.47 V
- MnO2: step MnO2 to MgMn2O4, Mg per unit of it 0 to 0.5, voltage against Mg metal 2.82 V
- MnO2: step MgMn2O4 to MgMnO2, Mg per unit of it 0.5 to 1, voltage against Mg metal 1.95 V